Crystal structure (computed, from a machine-learned potential, ±3 kJ/mol per atom)

CaMo2O4
Space group Pm (No. 6), 28 atoms in the conventional cell
Cell: a = 5.016 Å, b = 11.781 Å, c = 5.649 Å, β = 90.22 °
Ca ×1 at 0.6595 0.5000 0.9956; neighbours 6 O at 2.26–2.42 Å
Ca ×1 at 0.3895 0.0000 0.5041; neighbours 6 O at 2.33–2.41 Å
Ca ×1 at 0.9532 0.0000 0.9967; neighbours 6 O at 2.27–2.33 Å
Ca ×1 at 0.0195 0.5000 0.5045; neighbours 6 O at 2.27–2.44 Å
Mo ×2 at 0.0338 0.2456 0.4855; neighbours 6 O at 2.07–2.18 Å, 3 Mo at 2.61–2.66 Å
Mo ×2 at 0.0321 0.2536 0.0160; neighbours 6 O at 2.03–2.14 Å, 3 Mo at 2.50–2.65 Å
Mo ×2 at 0.4677 0.2547 0.2329; neighbours 6 O at 2.06–2.17 Å, 3 Mo at 2.50–2.64 Å
Mo ×2 at 0.4613 0.7453 0.7655; neighbours 6 O at 2.08–2.18 Å, 3 Mo at 2.58–2.66 Å
O ×2 at 0.6591 0.1605 0.4986; neighbours 3 Mo at 2.10–2.13 Å, 1 Ca at 2.33 Å
O ×2 at 0.3167 0.3762 0.0031; neighbours 3 Mo at 2.03–2.09 Å, 1 Ca at 2.26 Å
O ×2 at 0.3390 0.3642 0.4967; neighbours 3 Mo at 2.07 Å, 1 Ca at 2.27 Å
O ×2 at 0.6803 0.1537 0.0031; neighbours 3 Mo at 2.06–2.12 Å, 1 Ca at 2.27 Å
O ×2 at 0.8255 0.3579 0.2507; neighbours 3 Mo at 2.09–2.17 Å, 2 Ca at 2.36–2.41 Å
O ×2 at 0.8345 0.6508 0.7514; neighbours 3 Mo at 2.11–2.18 Å, 2 Ca at 2.42–2.44 Å
O ×2 at 0.1597 0.1334 0.7553; neighbours 3 Mo at 2.08–2.14 Å, 2 Ca at 2.33–2.41 Å
O ×2 at 0.1804 0.8731 0.2414; neighbours 3 Mo at 2.09 Å, 2 Ca at 2.33–2.35 Å
Volume 83.5 Å³ per formula unit, formation energy -1580 kJ/mol